Crystal structures (calculated, ±0.04 eV per atom)

UClO5
Space group P2_1/c (No. 14), 28 atoms in the conventional cell
Cell: a = 8.214 Å, b = 4.769 Å, c = 11.680 Å, β = 97.12 °
U ×4; neighbours 7 O at 1.76–3.19 Å, 2 Cl at 2.87–3.41 Å
Cl ×4; neighbours 1 O at 1.66 Å, 2 U at 2.87–3.41 Å
O ×4; neighbours 1 O at 1.32 Å, 3 U at 2.56–3.19 Å
O ×4; neighbours 1 U at 1.76 Å
O ×4; neighbours 1 U at 1.76 Å
O ×4; neighbours 1 O at 1.32 Å, 1 U at 2.44 Å
O ×4; neighbours 1 Cl at 1.66 Å, 1 U at 2.20 Å
Volume 113.5 Å³ per formula unit, formation energy -10.94 eV per formula unit

UCl2O
Space group Pbam (No. 55), 48 atoms in the conventional cell
Cell: a = 15.204 Å, b = 17.738 Å, c = 3.959 Å
U ×4; neighbours 4 O at 2.23–2.37 Å, 5 Cl at 2.81–2.99 Å
U ×4; neighbours 3 O at 2.16–2.29 Å, 5 Cl at 2.74–3.09 Å
U ×4; neighbours 3 O at 2.22–2.29 Å, 5 Cl at 2.74–3.45 Å
Cl ×4; neighbours 2 U at 2.74 Å
Cl ×4; neighbours 3 U at 2.87–3.09 Å
Cl ×4; neighbours 2 U at 2.74 Å
Cl ×4; neighbours 2 U at 2.78 Å
Cl ×4; neighbours 3 U at 2.81–3.45 Å
Cl ×4; neighbours 3 U at 2.89–2.99 Å
O ×4; neighbours 3 U at 2.22 Å
O ×4; neighbours 3 U at 2.16–2.30 Å
O ×4; neighbours 4 U at 2.29–2.37 Å
Volume 89.0 Å³ per formula unit, formation energy -11.13 eV per formula unit

U2Cl2O
Space group P4/mmm (No. 123), 5 atoms in the conventional cell
Cell: a = 3.510 Å, c = 12.618 Å
U ×2; neighbours 1 O at 2.07 Å, 1 Cl at 2.47 Å
Cl ×2; neighbours 1 U at 2.47 Å
O ×1; neighbours 2 U at 2.07 Å
Volume 155.5 Å³ per formula unit, formation energy -6.11 eV per formula unit
Same arrangement of atoms: U2Br2O, U2NBr2, U2I2O

VCl3O6
Space group P1 (No. 1), 20 atoms in the conventional cell
Cell: a = 4.811 Å, b = 5.850 Å, c = 12.169 Å, α = 85.42 °, β = 86.47 °, γ = 89.37 °
V ×1; neighbours 4 O at 1.61–2.27 Å, 2 Cl at 2.42–2.49 Å
V ×1; neighbours 4 O at 1.60–2.18 Å, 1 Cl at 2.50 Å
Cl ×1; neighbours 3 O at 1.45–1.54 Å
Cl ×1; neighbours 2 O at 1.48 Å
Cl ×1; neighbours 1 O at 1.69 Å, 1 V at 2.49 Å
Cl ×1; neighbours 1 O at 1.70 Å
Cl ×1; neighbours 1 O at 1.60 Å, 1 V at 2.42 Å
Cl ×1; neighbours 1 O at 1.59 Å, 1 V at 2.50 Å
O ×1; neighbours 1 Cl at 1.45 Å
O ×1; neighbours 2 Cl at 1.69 Å
O ×1; neighbours 1 Cl at 1.59 Å
O ×1; neighbours 1 Cl at 1.60 Å
O ×1; neighbours 1 V at 1.61 Å
O ×1; neighbours 1 Cl at 1.50 Å, 1 V at 2.18 Å
O ×1; neighbours 1 Cl at 1.49 Å, 1 V at 2.27 Å
O ×1; neighbours 1 V at 1.62 Å
O ×1; neighbours 1 Cl at 1.48 Å, 1 V at 2.13 Å
O ×1; neighbours 1 V at 1.60 Å
O ×1; neighbours 1 V at 1.62 Å
O ×1; neighbours 1 Cl at 1.54 Å, 1 V at 1.98 Å
Volume 170.4 Å³ per formula unit, formation energy -4.64 eV per formula unit

VCl2O
Space group Imm2 (No. 44), 8 atoms in the conventional cell
Cell: a = 3.388 Å, b = 11.633 Å, c = 3.806 Å
V ×2; neighbours 2 O at 1.61–2.20 Å, 4 Cl at 2.37 Å
Cl ×4; neighbours 2 V at 2.37 Å
O ×2; neighbours 2 V at 1.61–2.20 Å
Volume 75.0 Å³ per formula unit, formation energy -7.35 eV per formula unit

VClO
Space group Pmmn (No. 59), 6 atoms in the conventional cell
Cell: a = 3.298 Å, b = 3.757 Å, c = 7.871 Å
V ×2; neighbours 4 O at 1.96–2.08 Å, 2 Cl at 2.36 Å
Cl ×2; neighbours 2 V at 2.36 Å
O ×2; neighbours 4 V at 1.96–2.08 Å
Volume 48.7 Å³ per formula unit, formation energy -6.39 eV per formula unit

VCl2O
Space group C2/c (No. 15), 16 atoms in the conventional cell
Cell: a = 12.114 Å, b = 3.816 Å, c = 6.763 Å, β = 106.21 °
V ×4; neighbours 2 O at 1.61–2.21 Å, 4 Cl at 2.37 Å
Cl ×8; neighbours 2 V at 2.37 Å
O ×4; neighbours 2 V at 1.61–2.21 Å
Volume 75.1 Å³ per formula unit, formation energy -7.35 eV per formula unit

WCl4O
Space group I4 (No. 79), 12 atoms in the conventional cell
Cell: a = 8.333 Å, c = 3.967 Å
W ×2; neighbours 2 O at 1.71–2.25 Å, 4 Cl at 2.28 Å
Cl ×8; neighbours 1 W at 2.28 Å
O ×2; neighbours 2 W at 1.71–2.25 Å
Volume 137.7 Å³ per formula unit, formation energy -7.56 eV per formula unit
Same arrangement of atoms: ReNCl4